Relaxed crystal structures (computed, from a machine-learned potential, ±0.7 kcal/mol per atom)

CaTi4S8
Space group R-3m (No. 166), 39 atoms in the conventional cell
Cell: a = 6.830 Å, c = 19.947 Å
Ca ×3 at 0.0000 0.0000 0.5000; neighbours 6 S at 2.75 Å
Ti ×9 at 0.8333 0.6667 0.6667; neighbours 6 S at 2.43–2.45 Å
Ti ×3 at 0.3333 0.6667 0.6667; neighbours 6 S at 2.42 Å
S ×18 at 0.8310 0.6620 0.4054; neighbours 3 Ti at 2.42–2.45 Å, 1 Ca at 2.75 Å
S ×6 at 0.3333 0.6667 0.4043; neighbours 3 Ti at 2.43 Å
Volume 268.6 Å³ per formula unit, formation energy -489 kcal/mol

CaTiS2
Space group P-3m1 (No. 164), 4 atoms in the conventional cell
Cell: a = 3.669 Å, c = 6.504 Å
Ca ×1 at 0.0000 0.0000 0.5000; neighbours 6 S at 2.78 Å
Ti ×1 at 0.0000 0.0000 0.0000; neighbours 6 S at 2.57 Å
S ×2 at 0.3333 0.6667 0.7757; neighbours 3 Ti at 2.57 Å, 3 Ca at 2.78 Å
Volume 75.8 Å³ per formula unit, formation energy -164 kcal/mol